Relaxed crystal structure (calculated, machine-learned potential, ±3 kJ/mol per atom)

### HgSeO3
Space group P2_1/c (No. 14), 20 atoms in the conventional cell
Cell: a = 4.339 Å, b = 10.163 Å, c = 7.120 Å, β = 103.09 °
Hg ×4 at 0.5998 0.1704 0.4006; neighbours 5 O at 2.07–2.69 Å
Se ×4 at 0.8407 0.5801 0.6777; neighbours 3 O at 1.67–1.73 Å
O ×4 at 0.3293 0.4722 0.1384; neighbours 1 Se at 1.73 Å, 2 Hg at 2.07–2.69 Å
O ×4 at 0.9985 0.2796 0.2240; neighbours 1 Se at 1.67 Å, 2 Hg at 2.60 Å
O ×4 at 0.5135 0.6415 0.5203; neighbours 1 Se at 1.71 Å, 1 Hg at 2.08 Å
Volume 76.5 Å³ per formula unit, formation energy -378 kJ/mol